RbEu3 polymorphs (calculated, ±3 kJ/mol)

1) I4/mmm, 223.7 Å³ per formula unit, relative energy 0.0 kJ/mol; a = 6.055 Å, c = 12.204 Å
   Rb (0.500, 0.500, 0.500): 12 Eu at 4.28–4.30 Å
   Eu (0.500, 0.000, 0.750): 8 Eu at 4.28–4.30 Å, 4 Rb at 4.30 Å
   Eu (0.000, 0.000, 0.500): 4 Rb at 4.28 Å, 8 Eu at 4.30 Å

2) Fm-3m, 221.3 Å³ per formula unit, relative energy 2.7 kJ/mol; a = 9.601 Å
   Rb (0.000, 0.500, 0.500): 14 Eu at 4.16–4.80 Å
   Eu (0.250, 0.750, 0.750): 10 Eu at 4.16–4.80 Å, 4 Rb at 4.16 Å
   Eu (0.000, 0.500, 0.000): 8 Eu at 4.16 Å, 6 Rb at 4.80 Å

3) Pm-3m, 224.2 Å³ per formula unit, relative energy 2.3 kJ/mol; a = 6.075 Å
   Rb (0.500, 0.500, 0.500): 12 Eu at 4.30 Å
   Eu (0.500, 0.000, 0.000): 4 Rb at 4.30 Å, 8 Eu at 4.30 Å

---

Relaxed crystal structures (±0.05 eV/atom)

### EuRh3C
Space group Pm-3m (No. 221), 5 atoms in the conventional cell
Cell: a = 4.154 Å
Eu ×1; neighbours 12 Rh at 2.94 Å, 6 Eu at 4.15 Å
Rh ×3; neighbours 2 C at 2.08 Å, 4 Eu at 2.94 Å, 8 Rh at 2.94 Å
C ×1; neighbours 6 Rh at 2.08 Å
Volume 71.7 Å³ per formula unit, formation energy -0.255 eV/atom
Same arrangement of atoms: EuRh3B, YbRh3B

---

### VFeSb
Space group F-43m (No. 216), 12 atoms in the conventional cell
Cell: a = 6.042 Å
V ×4; neighbours 4 Fe at 2.62 Å, 4 Sb at 2.62 Å
Fe ×4; neighbours 4 V at 2.62 Å, 6 Sb at 3.02 Å
Sb ×4; neighbours 4 V at 2.62 Å, 6 Fe at 3.02 Å
Volume 55.1 Å³ per formula unit, formation energy 0.237 eV/atom
Same arrangement of atoms: ScAgSi, NaLiPt, WCoTl, CrCuB

---

### Na14Ca5Sn3P12O48
Space group P1 (No. 1), 246 atoms in the conventional cell
Cell: a = 8.983 Å, b = 15.617 Å, c = 21.814 Å, α = 89.96 °, β = 89.18 °, γ = 89.79 °
Na: neighbours 5 to 9 O at 2.18–3.04 Å
Ca: neighbours 6 to 7 O at 2.18–3.15 Å
Sn: neighbours 6 O at 1.99–2.18 Å
P: neighbours 4 O at 1.49–1.60 Å
O: neighbours 1 P at 1.49–1.60 Å, 0 to 3 Na at 2.18–3.04 Å, 0 to 2 Ca at 2.18–3.15 Å, 0 to 1 Sn at 1.99–2.18 Å
Volume 1020.0 Å³ per formula unit, formation energy -2.664 eV/atom

---

### MgW3
Space group P6_3/mmc (No. 194), 8 atoms in the conventional cell
Cell: a = 5.724 Å, c = 4.647 Å
Mg ×2; neighbours 12 W at 2.86–2.91 Å
W ×6; neighbours 10 W at 2.68–3.87 Å, 4 Mg at 2.86–2.91 Å
Volume 65.9 Å³ per formula unit, formation energy 0.575 eV/atom

---

Mixtures of solids and their lowest-energy products at 0 K

EuS + Sc: no products of lower energy found
LaN + Gd ⟶ La + GdN   -16 ± 6 kcal/mol
AcCl3 + SnCl2: no products of lower energy found
TbN + Zn3N2: no products of lower energy found
10 CaO + 20 CrO3 ⟶ 3 O2 + 2 Cr5O12 + 10 CaCrO4   -459 ± 18 kcal/mol
PtF4 + DyF3 ⟶ DyPtF7   -16 ± 1.5 kcal/mol